## Crystal structures (computed, from a machine-learned potential, ±1.2 kcal/mol per atom)

### RbI
Space group Fm-3m (No. 225), 8 atoms in the conventional cell
Cell: a = 7.270 Å
Rb ×4 at 0.5000 0.5000 0.5000; neighbours 6 I at 3.63 Å
I ×4 at 0.0000 0.0000 0.0000; neighbours 6 Rb at 3.63 Å
Volume 96.1 Å³ per formula unit, formation energy -80 kcal/mol

### Zr6Co16Si7
Space group Fm-3m (No. 225), 116 atoms in the conventional cell
Cell: a = 11.373 Å
Zr ×24 at 0.2941 0.0000 0.0000; neighbours 8 Co at 2.76–2.79 Å, 5 Si at 2.89–3.34 Å, 4 Zr at 3.31 Å
Co ×32 at 0.3802 0.8802 0.6198; neighbours 4 Si at 2.36–2.50 Å, 6 Co at 2.51–2.72 Å, 3 Zr at 2.76 Å
Co ×32 at 0.3280 0.1720 0.8280; neighbours 3 Si at 2.32 Å, 6 Co at 2.51 Å, 3 Zr at 2.79 Å
Si ×24 at 0.7500 0.0000 0.7500; neighbours 8 Co at 2.32–2.50 Å, 4 Zr at 2.89 Å
Si ×4 at 0.0000 0.5000 0.5000; neighbours 8 Co at 2.36 Å, 6 Zr at 3.34 Å
Volume 367.8 Å³ per formula unit, formation energy -445 kcal/mol

### Na6Sc4Hf4Si5S7O48
Space group P1 (No. 1), 222 atoms in the conventional cell
Cell: a = 8.836 Å, b = 15.366 Å, c = 22.597 Å, α = 90.10 °, β = 90.04 °, γ = 90.01 °
Na: neighbours 5 to 9 O at 2.23–3.03 Å
Hf: neighbours 6 O at 1.90–2.34 Å
Sc: neighbours 6 O at 1.87–2.39 Å
Si: neighbours 4 O at 1.58–1.66 Å
S: neighbours 4 O at 1.43–1.50 Å
O: neighbours 0 to 1 S at 1.43–1.50 Å, 0 to 1 Sc at 1.87–2.39 Å, 0 to 2 Na at 2.23–3.03 Å, 0 to 1 Hf at 1.90–2.34 Å, 0 to 1 Si at 1.58–1.66 Å
Volume 1022.7 Å³ per formula unit, formation energy -4598 kcal/mol

### Ge2C2Se3F6
Space group Fd-3m (No. 227), 208 atoms in the conventional cell, origin choice 2
Cell: a = 15.782 Å
Ge ×32 at 0.2035 0.2035 0.2035; neighbours 1 C at 2.01 Å, 3 Se at 2.34 Å
C ×32 at 0.2770 0.2770 0.2770; neighbours 3 F at 1.34 Å, 1 Ge at 2.01 Å
Se ×48 at 0.1250 0.3019 0.1250; neighbours 2 Ge at 2.34 Å
F ×96 at 0.3593 0.2626 0.2626; neighbours 1 C at 1.34 Å
Volume 245.7 Å³ per formula unit, formation energy -337 kcal/mol

### Nd5ErS8
Space group I-4 (No. 82), 28 atoms in the conventional cell
Cell: a = 8.394 Å, c = 8.452 Å
Nd ×8 at 0.1238 0.2492 0.3748; neighbours 8 S at 2.83–3.04 Å
Nd ×2 at 0.0000 0.5000 0.7500; neighbours 8 S at 2.84–3.01 Å
Er ×2 at 0.5000 0.5000 0.5000; neighbours 8 S at 2.77–2.98 Å
S ×8 at 0.3182 0.9278 0.9515; neighbours 1 Er at 2.77 Å, 5 Nd at 2.83–3.04 Å
S ×8 at 0.3260 0.5756 0.7983; neighbours 5 Nd at 2.83–2.99 Å, 1 Er at 2.98 Å
Volume 297.7 Å³ per formula unit, formation energy -776 kcal/mol

### KNa7Pb2O7
Space group P2_1/c (No. 14), 68 atoms in the conventional cell
Cell: a = 17.463 Å, b = 5.915 Å, c = 10.563 Å, β = 90.40 °
K ×4 at 0.5362 0.9829 0.3604; neighbours 6 O at 2.66–2.97 Å
Na ×4 at 0.8056 0.6803 0.1667; neighbours 4 O at 2.26–2.38 Å
Na ×4 at 0.5794 0.5586 0.5702; neighbours 4 O at 2.32–2.37 Å
Na ×4 at 0.1780 0.7149 0.2060; neighbours 5 O at 2.30–2.91 Å
Na ×4 at 0.7060 0.5970 0.9093; neighbours 4 O at 2.26–2.38 Å
Na ×4 at 0.1352 0.1666 0.0797; neighbours 4 O at 2.35–2.44 Å
Na ×4 at 0.0283 0.3296 0.3151; neighbours 3 O at 2.30–2.32 Å
Na ×4 at 0.2539 0.8566 0.9584; neighbours 4 O at 2.30–2.41 Å
Pb ×4 at 0.9224 0.3138 0.0592; neighbours 3 O at 2.16 Å
Pb ×4 at 0.3578 0.9334 0.2509; neighbours 4 O at 2.06 Å
O ×4 at 0.6182 0.5646 0.0724; neighbours 1 Pb at 2.06 Å, 2 Na at 2.32 Å, 2 K at 2.66–2.83 Å
O ×4 at 0.0834 0.9873 0.2593; neighbours 1 Pb at 2.18 Å, 5 Na at 2.30–2.38 Å
O ×4 at 0.4528 0.9837 0.1394; neighbours 1 Pb at 2.06 Å, 2 Na at 2.32–2.35 Å, 3 K at 2.74–2.97 Å
O ×4 at 0.6659 0.0935 0.2218; neighbours 1 Pb at 2.07 Å, 4 Na at 2.37–2.91 Å, 1 K at 2.78 Å
O ×4 at 0.2609 0.0457 0.1557; neighbours 1 Pb at 2.07 Å, 5 Na at 2.30–2.49 Å
O ×4 at 0.8615 0.4871 0.6184; neighbours 1 Pb at 2.17 Å, 5 Na at 2.26–2.35 Å
O ×4 at 0.1802 0.9713 0.5154; neighbours 1 Pb at 2.16 Å, 5 Na at 2.26–2.41 Å
Volume 272.8 Å³ per formula unit, formation energy -576 kcal/mol

### ZnCu2PO9
Space group P2_1/c (No. 14), 52 atoms in the conventional cell
Cell: a = 6.605 Å, b = 9.851 Å, c = 10.974 Å, β = 118.91 °
Zn ×4 at 0.4854 0.6156 0.8234; neighbours 4 O at 1.90–1.97 Å
Cu ×4 at 0.0842 0.8244 0.6324; neighbours 4 O at 1.81–2.08 Å
Cu ×4 at 0.0574 0.6224 0.8596; neighbours 4 O at 1.80–1.95 Å
P ×4 at 0.4897 0.7974 0.6044; neighbours 4 O at 1.51–1.63 Å
O ×4 at 0.0251 0.9550 0.7303; neighbours 2 Cu at 1.84–1.86 Å
O ×4 at 0.6170 0.6892 0.7140; neighbours 1 P at 1.52 Å, 1 Zn at 1.93 Å
O ×4 at 0.1608 0.6759 0.7429; neighbours 2 Cu at 1.80 Å, 1 Zn at 1.97 Å
O ×4 at 0.0489 0.4348 0.0224; neighbours 1 O at 1.41 Å, 2 Cu at 1.83 Å
O ×4 at 0.4603 0.9257 0.6714; neighbours 1 P at 1.52 Å, 1 Zn at 1.90 Å
O ×4 at 0.5979 0.6811 0.0126; neighbours 1 P at 1.51 Å, 1 Zn at 1.95 Å
O ×4 at 0.3137 0.4609 0.5205; neighbours 1 O at 1.20 Å
O ×4 at 0.1782 0.4056 0.5480; neighbours 1 O at 1.20 Å
O ×4 at 0.2223 0.7487 0.5108; neighbours 1 P at 1.63 Å, 2 Cu at 1.95–2.08 Å
Volume 156.3 Å³ per formula unit, formation energy -307 kcal/mol

### CuH8C2NCl3
Space group P-1 (No. 2), 60 atoms in the conventional cell
Cell: a = 8.394 Å, b = 9.521 Å, c = 10.394 Å, α = 73.99 °, β = 68.88 °, γ = 65.05 °
Cu ×2 at 0.1464 0.8564 0.0873; neighbours 5 Cl at 2.24–2.74 Å
Cu ×2 at 0.0799 0.6517 0.4288; neighbours 5 Cl at 2.25–2.59 Å
H ×2 at 0.7794 0.9864 0.5674; neighbours 1 N at 1.03 Å
H ×2 at 0.7021 0.0604 0.7134; neighbours 1 N at 1.03 Å
H ×2 at 0.6033 0.4928 0.3375; neighbours 1 N at 1.03 Å
H ×2 at 0.5156 0.5891 0.2053; neighbours 1 N at 1.03 Å
H ×2 at 0.4353 0.9932 0.7866; neighbours 1 C at 1.09 Å
H ×2 at 0.4542 0.1225 0.6260; neighbours 1 C at 1.09 Å
H ×2 at 0.5148 0.9191 0.6254; neighbours 1 C at 1.09 Å
H ×2 at 0.7913 0.7299 0.6990; neighbours 1 C at 1.09 Å
H ×2 at 0.9332 0.8081 0.7282; neighbours 1 C at 1.09 Å
H ×2 at 0.7187 0.8152 0.8530; neighbours 1 C at 1.09 Å
H ×2 at 0.7359 0.2509 0.2404; neighbours 1 C at 1.09 Å
H ×2 at 0.4916 0.3346 0.2882; neighbours 1 C at 1.09 Å
H ×2 at 0.6184 0.3575 0.1098; neighbours 1 C at 1.09 Å
H ×2 at 0.8165 0.5169 0.0423; neighbours 1 C at 1.09 Å
H ×2 at 0.7848 0.6344 0.1637; neighbours 1 C at 1.09 Å
H ×2 at 0.9062 0.4292 0.1891; neighbours 1 C at 1.09 Å
C ×2 at 0.5128 0.0046 0.6774; neighbours 3 H at 1.09 Å, 1 N at 1.48 Å
C ×2 at 0.7935 0.8200 0.7430; neighbours 3 H at 1.09 Å, 1 N at 1.48 Å
C ×2 at 0.6172 0.3480 0.2166; neighbours 3 H at 1.09 Å, 1 N at 1.48 Å
C ×2 at 0.7952 0.5211 0.1510; neighbours 3 H at 1.09 Å, 1 N at 1.48 Å
N ×2 at 0.7036 0.9753 0.6698; neighbours 2 H at 1.03 Å, 2 C at 1.48 Å
N ×2 at 0.6224 0.4951 0.2338; neighbours 2 H at 1.03 Å, 2 C at 1.48 Å
Cl ×2 at 0.4256 0.8321 0.0827; neighbours 1 Cu at 2.24 Å
Cl ×2 at 0.0844 0.1190 0.9933; neighbours 2 Cu at 2.28–2.32 Å
Cl ×2 at 0.1991 0.5977 0.1733; neighbours 2 Cu at 2.28–2.59 Å
Cl ×2 at 0.9477 0.9137 0.3537; neighbours 2 Cu at 2.30–2.74 Å
Cl ×2 at 0.2990 0.6891 0.4771; neighbours 1 Cu at 2.25 Å
Cl ×2 at 0.8093 0.6116 0.4782; neighbours 2 Cu at 2.31–2.33 Å
Volume 173.7 Å³ per formula unit, formation energy -154 kcal/mol